Crystal structures (calculated, machine-learned potential, ±5 kJ/mol per atom)

Li6CuB4O10
Space group P-1 (No. 2), 21 atoms in the conventional cell
Cell: a = 3.273 Å, b = 6.638 Å, c = 9.219 Å, α = 78.77 °, β = 89.99 °, γ = 86.89 °
Li ×2 at 0.4346 0.7902 0.5316; neighbours 5 O at 1.90–2.43 Å
Li ×2 at 0.9722 0.5209 0.6449; neighbours 5 O at 1.94–2.37 Å
Li ×2 at 0.5181 0.3480 0.8743; neighbours 4 O at 1.88–2.05 Å
Cu ×1 at 0.0000 0.0000 0.0000; neighbours 4 O at 1.95 Å
B ×2 at 0.3876 0.7805 0.7894; neighbours 3 O at 1.34–1.43 Å
B ×2 at 0.1235 0.1495 0.6849; neighbours 3 O at 1.36–1.41 Å
O ×2 at 0.3555 0.7936 0.9322; neighbours 1 B at 1.34 Å, 1 Li at 1.88 Å, 1 Cu at 1.95 Å
O ×2 at 0.0261 0.2027 0.8159; neighbours 1 B at 1.36 Å, 1 Cu at 1.96 Å, 3 Li at 2.00–2.37 Å
O ×2 at 0.3261 0.9604 0.6754; neighbours 2 B at 1.41–1.43 Å, 2 Li at 1.92–2.43 Å
O ×2 at 0.4737 0.6080 0.7337; neighbours 1 B at 1.36 Å, 4 Li at 1.94–2.01 Å
O ×2 at 0.0537 0.2811 0.5541; neighbours 1 B at 1.36 Å, 4 Li at 1.90–2.04 Å
Volume 196.2 Å³ per formula unit, formation energy -4958 kJ/mol

LiNi2OF3
Space group Pnma (No. 62), 28 atoms in the conventional cell
Cell: a = 10.044 Å, b = 5.876 Å, c = 4.948 Å
Li ×4 at 0.9088 0.7500 0.4676; neighbours 1 O at 1.78 Å, 3 F at 1.90 Å
Ni ×4 at 0.5000 0.0000 0.5000; neighbours 2 O at 1.91 Å, 4 F at 2.14 Å
Ni ×4 at 0.7592 0.2500 0.4990; neighbours 1 O at 1.92 Å, 5 F at 2.01–2.14 Å
O ×4 at 0.5878 0.2500 0.3282; neighbours 1 Li at 1.78 Å, 3 Ni at 1.91 Å
F ×4 at 0.0739 0.7500 0.2755; neighbours 1 Li at 1.91 Å, 3 Ni at 2.01–2.14 Å
F ×8 at 0.8317 0.9910 0.2650; neighbours 1 Li at 1.90 Å, 3 Ni at 2.05–2.14 Å
Volume 73.0 Å³ per formula unit, formation energy -1441 kJ/mol

MgCo2As2S2
Space group Pm (No. 6), 7 atoms in the conventional cell
Cell: a = 4.977 Å, b = 3.424 Å, c = 6.699 Å, β = 103.74 °
Mg ×1 at 0.6485 0.5000 0.9471; neighbours 3 S at 2.43–2.49 Å, 2 As at 2.86 Å
Co ×1 at 0.7862 0.0000 0.4890; neighbours 3 S at 2.26–2.32 Å, 3 As at 2.32–2.39 Å
Co ×1 at 0.1825 0.5000 0.0536; neighbours 3 As at 2.28–2.42 Å, 2 S at 2.35 Å
As ×1 at 0.0527 0.5000 0.3793; neighbours 1 S at 2.37 Å, 3 Co at 2.39–2.42 Å
As ×1 at 0.0440 0.0000 0.8272; neighbours 3 Co at 2.28–2.32 Å, 2 Mg at 2.86 Å
S ×1 at 0.5041 0.0000 0.1696; neighbours 3 Co at 2.26–2.35 Å, 2 Mg at 2.49 Å
S ×1 at 0.5181 0.5000 0.5742; neighbours 2 Co at 2.32 Å, 1 As at 2.37 Å, 1 Mg at 2.43 Å
Volume 110.9 Å³ per formula unit, formation energy -320 kJ/mol

BaCaSn3
Space group Cmce (No. 64), 80 atoms in the conventional cell
Cell: a = 15.873 Å, b = 9.407 Å, c = 17.071 Å
Ba ×8 at 0.0000 0.6748 0.5866; neighbours 10 Sn at 3.47–4.34 Å, 4 Ca at 4.10–4.53 Å, 5 Ba at 4.42–5.03 Å
Ba ×8 at 0.2156 0.5000 0.0000; neighbours 10 Sn at 3.52–3.77 Å, 2 Ca at 4.12 Å, 6 Ba at 4.82–5.03 Å
Ca ×16 at 0.6349 0.4890 0.2707; neighbours 9 Sn at 3.14–3.86 Å, 2 Ca at 3.72–4.28 Å, 3 Ba at 4.10–4.53 Å
Sn ×16 at 0.8824 0.8169 0.9089; neighbours 3 Sn at 2.89–3.00 Å, 4 Ba at 3.52–3.85 Å, 2 Ca at 3.58–3.73 Å
Sn ×8 at 0.0000 0.5669 0.9153; neighbours 4 Sn at 3.00–3.15 Å, 2 Ca at 3.31 Å, 4 Ba at 3.69–3.80 Å
Sn ×16 at 0.2242 0.7390 0.6630; neighbours 2 Sn at 2.89–3.08 Å, 4 Ca at 3.14–3.86 Å, 3 Ba at 3.70–3.84 Å
Sn ×8 at 0.0000 0.2195 0.2187; neighbours 3 Sn at 2.89–3.04 Å, 4 Ca at 3.17–3.32 Å, 2 Ba at 3.47–4.34 Å
Volume 159.3 Å³ per formula unit, formation energy -332 kJ/mol

TiP4O12
Space group C2/c (No. 15), 68 atoms in the conventional cell
Cell: a = 11.641 Å, b = 8.148 Å, c = 9.723 Å, β = 117.00 °
Ti ×4 at 0.7500 0.2500 0.0000; neighbours 6 O at 1.90–1.97 Å
P ×8 at 0.0108 0.7417 0.4724; neighbours 4 O at 1.44–1.63 Å
P ×8 at 0.8177 0.5042 0.8025; neighbours 4 O at 1.49–1.57 Å
O ×8 at 0.4443 0.0963 0.3455; neighbours 2 P at 1.57–1.63 Å
O ×8 at 0.7289 0.9325 0.3579; neighbours 1 P at 1.49 Å, 1 Ti at 1.97 Å
O ×8 at 0.9300 0.7419 0.5600; neighbours 1 P at 1.53 Å, 1 Ti at 1.90 Å
O ×8 at 0.7754 0.0996 0.1676; neighbours 1 P at 1.50 Å, 1 Ti at 1.95 Å
O ×8 at 0.6438 0.8471 0.0829; neighbours 2 P at 1.57–1.60 Å
O ×8 at 0.5348 0.6124 0.9065; neighbours 1 P at 1.44 Å
Volume 205.4 Å³ per formula unit, formation energy -4100 kJ/mol

Er2Pt3Si3
Space group P-3m1 (No. 164), 8 atoms in the conventional cell
Cell: a = 3.869 Å, c = 11.890 Å
Er ×2 at 0.0000 0.0000 0.7538; neighbours 4 Si at 2.93–3.03 Å, 4 Pt at 2.95–3.02 Å, 6 Er at 3.87 Å
Si ×2 at 0.3333 0.6667 0.4182; neighbours 3 Pt at 2.44 Å, 3 Er at 3.03 Å
Si ×1 at 0.0000 0.0000 0.0000; neighbours 6 Pt at 2.45 Å, 2 Er at 2.93 Å
Pt ×2 at 0.6667 0.3333 0.0839; neighbours 3 Si at 2.45 Å, 3 Er at 2.95 Å, 3 Pt at 2.99 Å
Pt ×1 at 0.0000 0.0000 0.5000; neighbours 6 Si at 2.44 Å, 2 Er at 3.02 Å
Volume 154.2 Å³ per formula unit, formation energy -578 kJ/mol
Same arrangement of atoms: Ho2Pt3Si3, Nd2Pt3Si3, Pr2Rh3P3

Dy6Zn23
Space group Fm-3m (No. 225), 116 atoms in the conventional cell
Cell: a = 12.607 Å
Dy ×24 at 0.0000 0.0000 0.2051; neighbours 13 Zn at 3.08–3.72 Å, 4 Dy at 3.66 Å
Zn ×4 at 0.0000 0.0000 0.5000; neighbours 8 Zn at 2.67 Å, 6 Dy at 3.72 Å
Zn ×24 at 0.7500 0.7500 0.5000; neighbours 8 Zn at 2.58–2.75 Å, 4 Dy at 3.20 Å
Zn ×32 at 0.1222 0.1222 0.3778; neighbours 7 Zn at 2.67–2.75 Å, 3 Dy at 3.08 Å
Zn ×32 at 0.3285 0.3285 0.1715; neighbours 9 Zn at 2.58–2.80 Å, 3 Dy at 3.09 Å
Volume 500.9 Å³ per formula unit, formation energy -893 kJ/mol
Same arrangement of atoms: Tm6Zn23, Er6Zn23, Ho6Zn23, Y6Zn23

NiUO3F6
Space group P1 (No. 1), 22 atoms in the conventional cell
Cell: a = 6.499 Å, b = 6.509 Å, c = 8.317 Å, α = 79.36 °, β = 79.45 °, γ = 70.22 °
U ×1 at 0.6019 0.3982 0.2494; neighbours 1 O at 1.80 Å, 8 F at 2.06–3.01 Å
U ×1 at 0.4032 0.5967 0.7501; neighbours 1 O at 1.80 Å, 8 F at 2.06–3.00 Å
Ni ×1 at 0.4566 0.0125 0.9999; neighbours 2 O at 1.75–2.32 Å, 4 F at 1.94 Å
Ni ×1 at 0.9874 0.5433 0.4998; neighbours 2 O at 1.75–2.32 Å, 4 F at 1.94 Å
O ×1 at 0.1724 0.1044 0.9892; neighbours 1 Ni at 1.75 Å
O ×1 at 0.8958 0.8272 0.5101; neighbours 1 Ni at 1.75 Å
O ×1 at 0.8323 0.8866 0.0191; neighbours 1 Ni at 2.32 Å
O ×1 at 0.1117 0.1682 0.4821; neighbours 1 Ni at 2.32 Å
O ×1 at 0.8434 0.1572 0.2498; neighbours 1 U at 1.80 Å
O ×1 at 0.1608 0.8368 0.7509; neighbours 1 U at 1.80 Å
F ×1 at 0.4787 0.7554 0.1669; neighbours 1 Ni at 1.95 Å, 1 U at 2.21 Å
F ×1 at 0.2444 0.5205 0.3328; neighbours 1 Ni at 1.95 Å, 1 U at 2.21 Å
F ×1 at 0.5279 0.2394 0.8333; neighbours 1 Ni at 1.95 Å, 1 U at 2.21 Å
F ×1 at 0.7603 0.4730 0.6670; neighbours 1 Ni at 1.95 Å, 1 U at 2.21 Å
F ×1 at 0.4600 0.1673 0.1776; neighbours 1 Ni at 1.94 Å, 1 U at 2.22 Å
F ×1 at 0.8315 0.5408 0.3223; neighbours 1 Ni at 1.94 Å, 1 U at 2.22 Å
F ×1 at 0.5436 0.8266 0.8252; neighbours 1 Ni at 1.94 Å, 1 U at 2.22 Å
F ×1 at 0.1744 0.4554 0.6743; neighbours 1 Ni at 1.94 Å, 1 U at 2.22 Å
F ×1 at 0.5595 0.2846 0.4973; neighbours 2 U at 2.06–3.00 Å
F ×1 at 0.7173 0.4418 0.0019; neighbours 2 U at 2.06–2.99 Å
F ×1 at 0.4469 0.7127 0.5026; neighbours 2 U at 2.06–3.01 Å
F ×1 at 0.2899 0.5513 0.9983; neighbours 2 U at 2.06–2.98 Å
Volume 161.3 Å³ per formula unit, formation energy -2058 kJ/mol